T6O7F5 (Cm), T = V, Mn, Fe and Co (calculated, machine-learned potential, ±3 kJ/mol per atom)

compound: V6O7F5, Mn6O7F5, Fe6O7F5, Co6O7F5
a (Å): 9.027, 9.121, 9.082, 8.858
b (Å): 6.306, 6.153, 6.266, 6.008
c (Å): 7.414, 7.766, 7.486, 7.403
β (°): 114.8, 117.3, 115.9, 116.2
T–O distance (Å): 1.77, 1.78, 1.85, 1.82
energy of formation (kJ/mol): -4751, -3915, -3331, -2474


Lowest-energy products of mixtures of solids, 0 K

3 PF5 + 5 In ⟶ 3 P + 5 InF3   -438 ± 40 kJ/mol
Np2O5 + MoO3: no products of lower energy found
CrBr3 + CeBr3: no products of lower energy found
CdSe + Mn ⟶ Cd + MnSe   -39 ± 11 kJ/mol
SiSe2 + 2 Rh ⟶ RhSe2 + RhSi   -150 ± 18 kJ/mol
SiCl4 + ScCl3: no products of lower energy found
CeI3 + HgI2: no products of lower energy found
SiCl4 + AuCl3: no products of lower energy found
MgTe + Ag2Te: no products of lower energy found
GeS2 + HgS: no products of lower energy found